Relaxed crystal structure (calculated, ±0.03 eV per atom)

### LiSnP2O7
Space group P-1 (No. 2), 22 atoms in the conventional cell
Cell: a = 5.079 Å, b = 6.456 Å, c = 9.506 Å, α = 100.33 °, β = 102.32 °, γ = 107.81 °
Li ×2 at 0.9609 0.7026 0.0354; neighbours 4 O at 1.97–2.03 Å
Sn ×2 at 0.1580 0.2024 0.3233; neighbours 5 O at 2.03–2.23 Å
P ×2 at 0.0402 0.6846 0.3573; neighbours 4 O at 1.51–1.59 Å
P ×2 at 0.6228 0.2984 0.1411; neighbours 4 O at 1.49–1.62 Å
O ×2 at 0.2421 0.5548 0.3493; neighbours 1 P at 1.52 Å, 1 Sn at 2.14 Å
O ×2 at 0.0688 0.8456 0.2562; neighbours 1 P at 1.53 Å, 1 Li at 2.02 Å, 1 Sn at 2.15 Å
O ×2 at 0.7306 0.3901 0.0228; neighbours 1 P at 1.49 Å, 2 Li at 1.97–1.99 Å
O ×2 at 0.0693 0.8043 0.5142; neighbours 1 P at 1.51 Å, 1 Sn at 2.12 Å
O ×2 at 0.7040 0.7947 0.8841; neighbours 1 P at 1.53 Å, 1 Li at 2.03 Å, 1 Sn at 2.23 Å
O ×2 at 0.2426 0.8713 0.8146; neighbours 1 P at 1.53 Å, 1 Sn at 2.03 Å
O ×2 at 0.7226 0.5020 0.2905; neighbours 2 P at 1.59–1.62 Å
Volume 139.8 Å³ per formula unit, formation energy -24.91 eV per formula unit